## Crystal structure (calculated, from a machine-learned potential, ±0.05 eV per atom)

### MgPm2Cd
Space group Fm-3m (No. 225), 16 atoms in the conventional cell
Cell: a = 7.600 Å
Pm ×8 at 0.7500 0.7500 0.2500; neighbours 4 Cd at 3.29 Å, 4 Mg at 3.29 Å, 6 Pm at 3.80 Å
Mg ×4 at 0.5000 0.5000 0.0000; neighbours 8 Pm at 3.29 Å
Cd ×4 at 0.0000 0.5000 0.0000; neighbours 8 Pm at 3.29 Å
Volume 109.8 Å³ per formula unit, formation energy -0.92 eV per formula unit